# Relaxed crystal structures (calculated, ±1.2 kcal/mol per atom)

### La4H9
Space group I4/mmm (No. 139), 26 atoms in the conventional cell
Cell: a = 5.590 Å, c = 11.224 Å
La ×4; neighbours 9 H at 2.38–2.76 Å
La ×4; neighbours 10 H at 2.43–2.79 Å
H ×16; neighbours 4 La at 2.38–2.45 Å
H ×2; neighbours 6 La at 2.76–2.79 Å
Volume 175.3 Å³ per formula unit, formation energy -202 kcal/mol

### LaH3
Space group Fm-3m (No. 225), 16 atoms in the conventional cell
Cell: a = 5.530 Å
La ×4; neighbours 14 H at 2.39–2.76 Å
H ×8; neighbours 4 La at 2.39 Å
H ×4; neighbours 6 La at 2.76 Å
Volume 42.3 Å³ per formula unit, formation energy -57 kcal/mol
Same arrangement of atoms: GdF3

### LaH2
Space group Fm-3m (No. 225), 12 atoms in the conventional cell
Cell: a = 5.622 Å
La ×4; neighbours 8 H at 2.43 Å
H ×8; neighbours 4 La at 2.43 Å
Volume 44.4 Å³ per formula unit, formation energy -48 kcal/mol
Same arrangement of atoms: AcH2, Li2S, BaCl2, K2Se